Relaxed crystal structures (computed, machine-learned potential, ±0.05 eV/atom)

MgZn5
Space group P-6m2 (No. 187), 6 atoms in the conventional cell
Cell: a = 2.906 Å, c = 13.024 Å
Mg ×1 at 0.0000 0.0000 0.0000; neighbours 6 Zn at 2.85 Å, 6 Mg at 2.91 Å
Zn ×2 at 0.3333 0.6667 0.8232; neighbours 9 Zn at 2.70–2.91 Å, 3 Mg at 2.85 Å
Zn ×2 at 0.0000 0.0000 0.6610; neighbours 12 Zn at 2.69–2.91 Å
Zn ×1 at 0.3333 0.6667 0.5000; neighbours 12 Zn at 2.69–2.91 Å
Volume 95.2 Å³ per formula unit, formation energy 0.034 eV/atom

MgEr4Zr4O14
Space group Pm (No. 6), 23 atoms in the conventional cell
Cell: a = 7.683 Å, b = 3.541 Å, c = 10.717 Å, β = 93.55 °
Er ×1 at 0.3305 0.0000 0.2430; neighbours 7 O at 2.27–2.47 Å
Er ×1 at 0.0159 0.5000 0.5259; neighbours 6 O at 2.17–2.48 Å
Er ×1 at 0.7369 0.0000 0.2539; neighbours 7 O at 2.22–2.63 Å
Er ×1 at 0.5808 0.5000 0.9798; neighbours 6 O at 2.13–2.41 Å
Mg ×1 at 0.0342 0.5000 0.2474; neighbours 4 O at 1.96–2.16 Å
Zr ×1 at 0.0425 0.5000 0.9693; neighbours 6 O at 1.99–2.29 Å
Zr ×1 at 0.4828 0.5000 0.5114; neighbours 7 O at 2.10–2.24 Å
Zr ×1 at 0.2911 0.0000 0.7591; neighbours 8 O at 2.13–2.38 Å
Zr ×1 at 0.7581 0.0000 0.7280; neighbours 8 O at 2.10–2.79 Å
O ×1 at 0.8447 0.5000 0.0947; neighbours 1 Zr at 2.09 Å, 1 Mg at 2.12 Å, 3 Er at 2.31–2.63 Å
O ×1 at 0.2562 0.5000 0.3816; neighbours 1 Zr at 2.16 Å, 1 Mg at 2.16 Å, 3 Er at 2.40–2.48 Å
O ×1 at 0.0135 0.0000 0.6473; neighbours 2 Zr at 2.19–2.38 Å, 2 Er at 2.20 Å
O ×1 at 0.5073 0.0000 0.6393; neighbours 4 Zr at 2.10–2.24 Å
O ×1 at 0.2978 0.5000 0.8693; neighbours 3 Zr at 2.13–2.29 Å, 1 Er at 2.41 Å
O ×1 at 0.8041 0.5000 0.8402; neighbours 3 Zr at 2.16–2.23 Å, 1 Er at 2.34 Å
O ×1 at 0.2774 0.5000 0.6315; neighbours 3 Zr at 2.10–2.24 Å, 1 Er at 2.24 Å
O ×1 at 0.0607 0.0000 0.8864; neighbours 4 Zr at 1.99–2.79 Å
O ×1 at 0.5516 0.0000 0.8701; neighbours 2 Er at 2.13 Å, 2 Zr at 2.26 Å
O ×1 at 0.2084 0.5000 0.1209; neighbours 1 Mg at 1.96 Å, 1 Zr at 2.00 Å, 2 Er at 2.36 Å
O ×1 at 0.5345 0.5000 0.1843; neighbours 5 Er at 2.24–2.47 Å
O ×1 at 0.8406 0.5000 0.3590; neighbours 1 Mg at 1.97 Å, 3 Er at 2.17–2.22 Å
O ×1 at 0.5362 0.0000 0.4045; neighbours 2 Zr at 2.16 Å, 2 Er at 2.27–2.30 Å
O ×1 at 0.7441 0.5000 0.6031; neighbours 3 Zr at 2.18–2.22 Å, 1 Er at 2.29 Å
Volume 291.0 Å³ per formula unit, formation energy -3.517 eV/atom

BePd2Al
Space group Fm-3m (No. 225), 16 atoms in the conventional cell
Cell: a = 5.868 Å
Be ×4 at 0.0000 0.0000 0.0000; neighbours 8 Pd at 2.54 Å
Al ×4 at 0.5000 0.0000 0.0000; neighbours 8 Pd at 2.54 Å
Pd ×8 at 0.2500 0.7500 0.7500; neighbours 4 Al at 2.54 Å, 4 Be at 2.54 Å, 6 Pd at 2.93 Å
Volume 50.5 Å³ per formula unit, formation energy -0.738 eV/atom
Same arrangement of atoms: Pu2HgBi, Sc2AgZn, Sm2ZnAl, Ca2ZnGe

KReCl4O
Space group P-1 (No. 2), 14 atoms in the conventional cell
Cell: a = 6.450 Å, b = 7.904 Å, c = 8.047 Å, α = 111.15 °, β = 103.48 °, γ = 107.59 °
K ×2 at 0.8711 0.2686 0.7032; neighbours 2 O at 2.99 Å, 8 Cl at 3.14–3.50 Å
Re ×2 at 0.8100 0.9385 0.9788; neighbours 1 Re at 2.24 Å, 4 Cl at 2.33 Å
Cl ×2 at 0.7369 0.2232 0.0466; neighbours 1 Re at 2.34 Å, 2 K at 3.19–3.50 Å
Cl ×2 at 0.8329 0.9818 0.2856; neighbours 1 Re at 2.33 Å, 2 K at 3.15–3.20 Å
Cl ×2 at 0.7094 0.6015 0.8952; neighbours 1 Re at 2.33 Å, 2 K at 3.14–3.27 Å
Cl ×2 at 0.6196 0.8348 0.6517; neighbours 1 Re at 2.33 Å, 2 K at 3.14–3.37 Å
O ×2 at 0.9165 0.5200 0.4994; neighbours 1 O at 1.21 Å, 2 K at 2.99 Å
Volume 168.3 Å³ per formula unit, formation energy -1.064 eV/atom


Relaxed crystal structures (±1.2 kcal/mol per atom)

LiTiCl3
Space group P4/mmm (No. 123), 5 atoms in the conventional cell
Cell: a = 5.068 Å, c = 4.966 Å
Li ×1 at 0.5000 0.5000 0.5000; neighbours 4 Cl at 2.53 Å
Ti ×1 at 0.0000 0.0000 0.5000; neighbours 6 Cl at 2.48–2.53 Å
Cl ×2 at 0.0000 0.5000 0.5000; neighbours 2 Li at 2.53 Å, 2 Ti at 2.53 Å
Cl ×1 at 0.0000 0.0000 0.0000; neighbours 2 Ti at 2.48 Å
Volume 127.6 Å³ per formula unit, formation energy -197 kcal/mol

V2Te2O9
Space group P2_1/c (No. 14), 52 atoms in the conventional cell
Cell: a = 7.210 Å, b = 9.456 Å, c = 10.044 Å, β = 94.14 °
V ×4 at 0.5028 0.7508 0.5385; neighbours 6 O at 1.61–2.29 Å
V ×4 at 0.2109 0.5434 0.7414; neighbours 5 O at 1.59–2.00 Å
Te ×4 at 0.9586 0.7809 0.5627; neighbours 4 O at 1.87–2.43 Å
Te ×4 at 0.6390 0.5230 0.7859; neighbours 5 O at 1.89–2.44 Å
O ×4 at 0.1527 0.4656 0.6048; neighbours 1 V at 1.59 Å
O ×4 at 0.9468 0.9630 0.6387; neighbours 1 V at 1.88 Å, 1 Te at 1.89 Å
O ×4 at 0.4428 0.6299 0.4314; neighbours 1 V at 1.61 Å
O ×4 at 0.3067 0.8530 0.5406; neighbours 1 V at 1.71 Å, 1 Te at 2.38 Å
O ×4 at 0.4429 0.8562 0.1983; neighbours 2 V at 1.97–2.00 Å, 1 Te at 1.97 Å
O ×4 at 0.6794 0.8479 0.4282; neighbours 2 Te at 1.89–2.43 Å, 1 V at 1.97 Å
O ×4 at 0.4096 0.0593 0.3308; neighbours 2 V at 1.90–2.29 Å, 1 Te at 1.91 Å
O ×4 at 0.0980 0.7114 0.7250; neighbours 1 V at 1.79 Å, 1 Te at 1.97 Å
O ×4 at 0.7497 0.8047 0.1285; neighbours 2 Te at 1.87–2.44 Å, 1 V at 2.01 Å
Volume 170.7 Å³ per formula unit, formation energy -535 kcal/mol

LiFeSiO4
Space group P6_3 (No. 173), 42 atoms in the conventional cell
Cell: a = 8.634 Å, c = 8.220 Å
Li ×2 at 0.6667 0.3333 0.7512; neighbours 3 O at 2.03 Å
Li ×2 at 0.6667 0.3333 0.2886; neighbours 3 O at 2.01 Å
Li ×2 at 0.0000 0.0000 0.5830; neighbours 3 O at 1.83 Å
Fe ×6 at 0.6901 0.6571 0.8995; neighbours 4 O at 1.84–1.89 Å
Si ×6 at 0.6839 0.6436 0.5180; neighbours 4 O at 1.61–1.64 Å
O ×6 at 0.9102 0.7706 0.0098; neighbours 1 Si at 1.63 Å, 1 Li at 1.83 Å, 1 Fe at 1.88 Å
O ×6 at 0.7245 0.5855 0.6943; neighbours 1 Si at 1.63 Å, 1 Fe at 1.87 Å, 1 Li at 2.03 Å
O ×6 at 0.5274 0.4404 0.9878; neighbours 1 Si at 1.61 Å, 1 Fe at 1.84 Å
O ×6 at 0.7820 0.5805 0.3843; neighbours 1 Si at 1.64 Å, 1 Fe at 1.89 Å, 1 Li at 2.01 Å
Volume 88.4 Å³ per formula unit, formation energy -392 kcal/mol

OsBiAs2
Space group F-43m (No. 216), 16 atoms in the conventional cell
Cell: a = 6.690 Å
Bi ×4 at 0.2500 0.7500 0.2500; neighbours 4 Os at 2.90 Å, 4 As at 2.90 Å
As ×4 at 0.7500 0.7500 0.2500; neighbours 4 Os at 2.90 Å
As ×4 at 0.5000 0.5000 0.5000; neighbours 4 Bi at 2.90 Å
Os ×4 at 0.0000 0.0000 0.0000; neighbours 4 Bi at 2.90 Å, 4 As at 2.90 Å
Volume 74.8 Å³ per formula unit, formation energy 81 kcal/mol

Ca8Mn6Al2O23
Space group P1 (No. 1), 156 atoms in the conventional cell
Cell: a = 10.501 Å, b = 10.524 Å, c = 14.844 Å, α = 89.94 °, β = 89.85 °, γ = 89.74 °
Ca: neighbours 8 to 12 O at 2.25–3.15 Å
Mn: neighbours 6 O at 1.81–2.23 Å
Al: neighbours 4 to 6 O at 1.73–2.12 Å
O: neighbours 0 to 2 Mn at 1.81–2.23 Å, 0 to 2 Al at 1.73–2.12 Å, 3 to 4 Ca at 2.25–3.15 Å
Volume 410.1 Å³ per formula unit, formation energy -2447 kcal/mol

Rb4MgMo2O8
Space group P1 (No. 1), 15 atoms in the conventional cell
Cell: a = 6.806 Å, b = 7.011 Å, c = 7.143 Å, α = 66.93 °, β = 76.84 °, γ = 65.80 °
Rb ×1 at 0.2383 0.5898 0.2797; neighbours 8 O at 2.69–3.62 Å
Rb ×1 at 0.7734 0.4661 0.7297; neighbours 8 O at 2.76–3.60 Å
Rb ×1 at 0.3397 0.2841 0.7967; neighbours 7 O at 2.80–3.31 Å
Rb ×1 at 0.7183 0.6838 0.1653; neighbours 7 O at 2.73–3.23 Å
Mg ×1 at 0.2443 0.0959 0.3159; neighbours 4 O at 1.98–1.99 Å
Mo ×1 at 0.7462 0.1170 0.3046; neighbours 4 O at 1.78–1.91 Å
Mo ×1 at 0.2272 0.8591 0.7384; neighbours 4 O at 1.77–1.91 Å
O ×1 at 0.9933 0.1850 0.1630; neighbours 1 Mo at 1.89 Å, 1 Mg at 1.99 Å, 4 Rb at 3.16–3.62 Å
O ×1 at 0.4201 0.8181 0.8957; neighbours 1 Mo at 1.78 Å, 4 Rb at 2.74–3.07 Å
O ×1 at 0.0548 0.7079 0.8760; neighbours 1 Mo at 1.77 Å, 4 Rb at 2.73–3.55 Å
O ×1 at 0.5035 0.1734 0.1737; neighbours 1 Mo at 1.91 Å, 1 Mg at 1.99 Å, 4 Rb at 2.85–3.60 Å
O ×1 at 0.3441 0.7833 0.5001; neighbours 1 Mo at 1.89 Å, 1 Mg at 1.98 Å, 4 Rb at 2.80–3.31 Å
O ×1 at 0.6321 0.3002 0.4503; neighbours 1 Mo at 1.79 Å, 4 Rb at 2.80–3.14 Å
O ×1 at 0.8452 0.8218 0.4142; neighbours 1 Mo at 1.78 Å, 3 Rb at 2.69–2.76 Å
O ×1 at 0.1393 0.1656 0.5715; neighbours 1 Mo at 1.91 Å, 1 Mg at 1.98 Å, 3 Rb at 2.85–3.13 Å
Volume 285.1 Å³ per formula unit, formation energy -704 kcal/mol